# Relaxed crystal structures (calculated, ±0.03 eV/atom)

HfBr4
Space group Pa-3 (No. 205), 40 atoms in the conventional cell
Cell: a = 11.312 Å
Hf ×8 at 0.6289 0.6289 0.6289
Br ×24 at 0.4950 0.0024 0.7475
Br ×8 at 0.7535 0.7535 0.7535
Volume 180.9 Å³ per formula unit, formation energy -1.469 eV/atom

HfBr3
Space group P6_3/mmc (No. 194), 8 atoms in the conventional cell
Cell: a = 9.507 Å, c = 3.384 Å
Hf ×2 at 0.6667 0.3333 0.2500
Br ×6 at 0.4182 0.2091 0.7500
Volume 132.4 Å³ per formula unit, formation energy -1.346 eV/atom

HfNBr
Space group R-3m (No. 166), 18 atoms in the conventional cell
Cell: a = 3.603 Å, c = 29.266 Å
Hf ×6 at 0.6667 0.3333 0.5442
Br ×6 at 0.0000 0.0000 0.3888
N ×6 at 0.6667 0.3333 0.4706
Volume 54.8 Å³ per formula unit, formation energy -1.843 eV/atom

HfNBr
Space group Pmmn (No. 59), 6 atoms in the conventional cell, origin choice 2
Cell: a = 3.556 Å, b = 4.112 Å, c = 8.606 Å
Hf ×2 at 0.7500 0.2500 0.5999
Br ×2 at 0.7500 0.7500 0.1605
N ×2 at 0.7500 0.7500 0.5364
Volume 62.9 Å³ per formula unit, formation energy -1.821 eV/atom

HfSi2Br
Space group Fm-3m (No. 225), 16 atoms in the conventional cell
Cell: a = 6.740 Å
Hf ×4 at 0.0000 0.0000 0.5000
Si ×8 at 0.7500 0.7500 0.2500
Br ×4 at 0.5000 0.0000 0.5000
Volume 76.5 Å³ per formula unit, formation energy 0.645 eV/atom

Hg2Br2
Space group I4/mmm (No. 139), 8 atoms in the conventional cell
Cell: a = 4.615 Å, c = 11.116 Å
Hg ×4 at 0.0000 0.0000 0.8851
Br ×4 at 0.0000 0.0000 0.6564
Volume 118.4 Å³ per formula unit, formation energy -0.494 eV/atom

# Relaxed crystal structure (±3 kJ/mol per atom)

### HgBr2
Space group Cmc2_1 (No. 36), 12 atoms in the conventional cell
Cell: a = 4.574 Å, b = 6.761 Å, c = 12.273 Å
Hg ×4 at 0.0000 0.1684 0.5000; neighbours 6 Br at 2.45–3.20 Å
Br ×4 at 0.0000 0.1038 0.8681; neighbours 3 Hg at 2.45–3.20 Å
Br ×4 at 0.0000 0.5592 0.1319; neighbours 3 Hg at 2.45–3.20 Å
Volume 94.9 Å³ per formula unit, formation energy −163 kJ/mol